## Relaxed crystal structure (calculated, ±1.2 kcal/mol per atom)

Ti4Ni2Ga3
Space group P-62m (No. 189), 9 atoms in the conventional cell
Cell: a = 7.305 Å, c = 2.820 Å
Ti ×3 at 0.3667 0.0000 0.5000; neighbours 5 Ti at 2.68–3.89 Å, 4 Ni at 2.72 Å, 6 Ga at 2.73–2.88 Å
Ti ×1 at 0.0000 0.0000 0.5000; neighbours 11 Ti at 2.68–3.89 Å, 6 Ga at 2.69 Å
Ga ×3 at 0.3136 0.3136 0.0000; neighbours 2 Ni at 2.51 Å, 8 Ti at 2.69–2.88 Å, 2 Ga at 2.82 Å
Ni ×2 at 0.3333 0.6667 0.0000; neighbours 3 Ga at 2.51 Å, 6 Ti at 2.72 Å, 2 Ni at 2.82 Å
Volume 130.3 Å³ per formula unit, formation energy -97 kcal/mol

---

## Relaxed crystal structures (±0.05 eV per atom)

Li8Al3Si5
Space group P1 (No. 1), 16 atoms in the conventional cell
Cell: a = 5.813 Å, b = 6.140 Å, c = 7.505 Å, α = 99.83 °, β = 102.38 °, γ = 90.45 °
Li ×1 at 0.6451 0.6367 0.4094; neighbours 7 Li at 2.55–3.06 Å, 4 Si at 2.57–2.86 Å, 1 Al at 3.03 Å
Li ×1 at 0.3739 0.2474 0.2862; neighbours 3 Si at 2.60–2.67 Å, 6 Li at 2.61–3.17 Å, 2 Al at 2.72–2.97 Å
Li ×1 at 0.0977 0.7763 0.7027; neighbours 5 Li at 2.57–3.08 Å, 3 Si at 2.62–2.78 Å, 2 Al at 2.90–3.01 Å
Li ×1 at 0.9938 0.0142 0.9988; neighbours 4 Si at 2.55–2.63 Å, 2 Li at 2.63–2.90 Å, 4 Al at 2.81–3.01 Å
Li ×1 at 0.5112 0.9994 0.5947; neighbours 4 Li at 2.63–3.08 Å, 4 Si at 2.71–2.92 Å, 2 Al at 3.03–3.08 Å
Li ×1 at 0.8455 0.3517 0.5946; neighbours 5 Li at 2.55–3.17 Å, 4 Si at 2.56–2.76 Å, 2 Al at 2.78–2.98 Å
Li ×1 at 0.1139 0.5744 0.3762; neighbours 3 Si at 2.47 Å, 5 Li at 2.57–3.06 Å, 2 Al at 2.64–2.69 Å
Li ×1 at 0.5056 0.5021 0.0131; neighbours 5 Si at 2.57–2.78 Å, 2 Li at 2.88–3.00 Å, 3 Al at 2.91–3.02 Å
Al ×1 at 0.9961 0.9895 0.3804; neighbours 2 Si at 2.50–2.58 Å, 7 Li at 2.64–3.08 Å
Al ×1 at 0.5102 0.9911 0.9975; neighbours 4 Si at 2.55–2.61 Å, 6 Li at 2.72–3.03 Å
Al ×1 at 0.0028 0.4945 0.0038; neighbours 4 Si at 2.54–2.66 Å, 5 Li at 2.69–2.98 Å
Si ×1 at 0.3065 0.8104 0.2090; neighbours 6 Li at 2.47–2.92 Å, 3 Al at 2.56–2.65 Å
Si ×1 at 0.3898 0.4323 0.6281; neighbours 2 Si at 2.39 Å, 7 Li at 2.49–2.86 Å
Si ×1 at 0.2068 0.2025 0.7892; neighbours 1 Si at 2.39 Å, 5 Li at 2.56–2.71 Å, 2 Al at 2.61–2.66 Å
Si ×1 at 0.8029 0.2838 0.2160; neighbours 6 Li at 2.49–2.76 Å, 3 Al at 2.50–2.65 Å
Si ×1 at 0.6983 0.6937 0.8001; neighbours 1 Si at 2.39 Å, 2 Al at 2.54 Å, 6 Li at 2.57–2.84 Å
Volume 257.5 Å³ per formula unit, formation energy -2.55 eV per formula unit

Dy
Space group P6_3/mmc (No. 194), 4 atoms in the conventional cell
Cell: a = 3.512 Å, c = 11.354 Å
Dy ×2 at 0.0000 0.0000 0.0000; neighbours 12 Dy at 3.49–3.51 Å
Dy ×2 at 0.3333 0.6667 0.2500; neighbours 12 Dy at 3.49–3.51 Å
Volume 30.3 Å³ per formula unit, formation energy 0.01 eV per formula unit
Same arrangement of atoms: Mg, Al, Ca, Ac

KTl2ZrOF5
Space group I4mm (No. 107), 20 atoms in the conventional cell
Cell: a = 6.356 Å, c = 9.229 Å
K ×2 at 0.5000 0.5000 0.0060; neighbours 5 F at 2.48–2.52 Å, 1 O at 2.65 Å
Zr ×2 at 0.0000 0.0000 0.0168; neighbours 1 O at 1.87 Å, 5 F at 2.05–2.19 Å
Tl ×4 at 0.0000 0.5000 0.2736; neighbours 4 F at 2.97 Å
O ×2 at 0.0000 0.0000 0.2193; neighbours 1 Zr at 1.87 Å, 1 K at 2.65 Å
F ×8 at 0.2748 0.7252 0.4828; neighbours 1 Zr at 2.05 Å, 1 K at 2.48 Å, 2 Tl at 2.97 Å
F ×2 at 0.5000 0.5000 0.2791; neighbours 1 Zr at 2.19 Å, 1 K at 2.52 Å
Volume 186.4 Å³ per formula unit, formation energy -28.07 eV per formula unit

K3NaHf2Si3O12
Space group R-3c (No. 167), 126 atoms in the conventional cell
Cell: a = 9.316 Å, c = 22.055 Å
K ×18 at 0.9939 0.6667 0.9167; neighbours 10 O at 2.60–3.12 Å
Na ×6 at 0.6667 0.3333 0.8333; neighbours 6 O at 2.50 Å
Hf ×12 at 0.6667 0.3333 0.6863; neighbours 6 O at 2.05–2.13 Å
Si ×18 at 0.6343 0.6667 0.9167; neighbours 4 O at 1.63 Å
O ×36 at 0.8647 0.3458 0.6412; neighbours 1 Si at 1.64 Å, 1 Hf at 2.05 Å, 3 K at 2.72–3.12 Å
O ×36 at 0.6784 0.1633 0.7477; neighbours 1 Si at 1.63 Å, 1 Hf at 2.13 Å, 1 Na at 2.50 Å, 2 K at 2.60–2.74 Å
Volume 276.3 Å³ per formula unit, formation energy -65.66 eV per formula unit
Same arrangement of atoms: K3NaZr2Si3O12

SrLaGaO4
Space group I4mm (No. 107), 14 atoms in the conventional cell
Cell: a = 3.827 Å, c = 12.544 Å
Sr ×2 at 0.0000 0.0000 0.3581; neighbours 9 O at 2.42–2.73 Å
La ×2 at 0.5000 0.5000 0.1413; neighbours 9 O at 2.39–2.72 Å
Ga ×2 at 0.5000 0.5000 0.4924; neighbours 6 O at 1.92–2.17 Å
O ×4 at 0.5000 0.0000 0.0053; neighbours 2 Ga at 1.92 Å, 2 La at 2.56 Å, 2 Sr at 2.66 Å
O ×2 at 0.0000 0.0000 0.1654; neighbours 1 Ga at 2.17 Å, 1 Sr at 2.42 Å, 4 La at 2.72 Å
O ×2 at 0.5000 0.5000 0.3321; neighbours 1 Ga at 2.01 Å, 1 La at 2.39 Å, 4 Sr at 2.73 Å
Volume 91.8 Å³ per formula unit, formation energy -21.76 eV per formula unit
Same arrangement of atoms: SrCuLaO4, SrNiEuO4, SrNiSmO4, SrNiNdO4

CaMg2
Space group Fd-3m (No. 227), 24 atoms in the conventional cell, origin choice 2
Cell: a = 8.778 Å
Ca ×8 at 0.6250 0.6250 0.6250; neighbours 12 Mg at 3.64 Å, 4 Ca at 3.80 Å
Mg ×16 at 0.5000 0.0000 0.5000; neighbours 6 Mg at 3.10 Å, 6 Ca at 3.64 Å
Volume 84.5 Å³ per formula unit, formation energy -0.35 eV per formula unit
Same arrangement of atoms: ThOs2, TmRh2, UMn2, DyCo2